# Relaxed crystal structure (computed, ±0.03 eV/atom)

### Mn2OF3
Space group Pnma (No. 62), 24 atoms in the conventional cell
Cell: a = 10.470 Å, b = 5.860 Å, c = 4.703 Å
Mn ×4 at 0.0000 0.0000 0.0000
Mn ×4 at 0.7821 0.2500 0.4608
O ×4 at 0.4351 0.2500 0.3030
F ×4 at 0.4008 0.7500 0.2915
F ×8 at 0.1622 0.5004 0.2414
Volume 72.1 Å³ per formula unit, formation energy -2.615 eV/atom